Relaxed crystal structure (computed, from a machine-learned potential, ±0.03 eV per atom)

### LaI3O9
Space group Cc (No. 9), 156 atoms in the conventional cell
Cell: a = 12.438 Å, b = 7.057 Å, c = 27.705 Å, β = 102.01 °
La ×4 at 0.2692 0.1224 0.5948
La ×4 at 0.0743 0.1290 0.8729
La ×4 at 0.3220 0.4717 0.7356
I ×4 at 0.2484 0.6141 0.8498
I ×4 at 0.8214 0.3745 0.4773
I ×4 at 0.9440 0.4784 0.7109
I ×4 at 0.9567 0.9345 0.1205
I ×4 at 0.1552 0.4000 0.4723
I ×4 at 0.9236 0.3527 0.3503
I ×4 at 0.6362 0.9045 0.1219
I ×4 at 0.0011 0.9149 0.5000
I ×4 at 0.6451 0.4837 0.2575
O ×4 at 0.2279 0.9923 0.9304
O ×4 at 0.7247 0.4844 0.3208
O ×4 at 0.9078 0.6814 0.7842
O ×4 at 0.9598 0.8166 0.6014
O ×4 at 0.1943 0.4079 0.5396
O ×4 at 0.3756 0.5222 0.8347
O ×4 at 0.8510 0.3281 0.1893
O ×4 at 0.9446 0.1139 0.5277
O ×4 at 0.1315 0.6372 0.6856
O ×4 at 0.9538 0.6013 0.3524
O ×4 at 0.9739 0.0245 0.6865
O ×4 at 0.9394 0.4090 0.6470
O ×4 at 0.9373 0.3987 0.4486
O ×4 at 0.1178 0.6462 0.4589
O ×4 at 0.6634 0.2409 0.2412
O ×4 at 0.8641 0.5421 0.5275
O ×4 at 0.0624 0.2541 0.3689
O ×4 at 0.1430 0.9881 0.5199
O ×4 at 0.0196 0.0471 0.7806
O ×4 at 0.2147 0.7934 0.6087
O ×4 at 0.7548 0.0630 0.1388
O ×4 at 0.6987 0.1136 0.3636
O ×4 at 0.9830 0.0150 0.9365
O ×4 at 0.6831 0.8636 0.2854
O ×4 at 0.3439 0.8198 0.7273
O ×4 at 0.0956 0.1386 0.6221
O ×4 at 0.2881 0.5952 0.9564
Volume 198.2 Å³ per formula unit, formation energy -14.53 eV per formula unit